# Relaxed crystal structure (computed, from a machine-learned potential, ±0.03 eV/atom)

Fe10OF19
Space group Cm (No. 8), 60 atoms in the conventional cell
Cell: a = 6.588 Å, b = 6.628 Å, c = 16.304 Å, β = 90.18 °
Fe ×2; neighbours 5 F at 2.00–2.24 Å, 1 O at 2.02 Å
Fe ×2; neighbours 1 O at 1.80 Å, 5 F at 1.97–2.13 Å
Fe ×2; neighbours 6 F at 1.99–2.12 Å
Fe ×2; neighbours 6 F at 1.99–2.11 Å
Fe ×2; neighbours 6 F at 1.99–2.12 Å
Fe ×2; neighbours 1 O at 1.92 Å, 5 F at 2.04–2.16 Å
Fe ×2; neighbours 6 F at 1.99–2.12 Å
Fe ×2; neighbours 6 F at 2.01–2.09 Å
Fe ×2; neighbours 6 F at 1.99–2.12 Å
Fe ×2; neighbours 6 F at 1.99–2.12 Å
O ×2; neighbours 3 Fe at 1.80–2.02 Å
F ×2; neighbours 3 Fe at 2.03–2.12 Å
F ×2; neighbours 3 Fe at 1.99–2.11 Å
F ×2; neighbours 3 Fe at 1.99–2.12 Å
F ×2; neighbours 3 Fe at 1.99–2.12 Å
F ×4; neighbours 3 Fe at 2.00–2.11 Å
F ×4; neighbours 3 Fe at 1.97–2.16 Å
F ×4; neighbours 3 Fe at 1.99–2.12 Å
F ×4; neighbours 3 Fe at 1.99–2.12 Å
F ×4; neighbours 3 Fe at 1.99–2.12 Å
F ×2; neighbours 3 Fe at 2.01–2.24 Å
F ×2; neighbours 3 Fe at 1.99–2.11 Å
F ×2; neighbours 3 Fe at 2.01–2.13 Å
F ×2; neighbours 3 Fe at 1.99–2.14 Å
F ×2; neighbours 3 Fe at 1.99–2.12 Å
Volume 356.0 Å³ per formula unit, formation energy −2.416 eV/atom